Relaxed crystal structures (calculated, from a machine-learned potential, ±1.2 kcal/mol per atom)

### Mg14CeY
Space group Pmm2 (No. 25), 16 atoms in the conventional cell
Cell: a = 7.011 Å, b = 7.069 Å, c = 7.752 Å
Ce ×1 at 0.0000 0.5000 0.1230; neighbours 14 Mg at 3.25–3.91 Å
Y ×1 at 0.5000 0.0000 0.1272; neighbours 14 Mg at 3.22–3.92 Å
Mg ×1 at 0.5000 0.0000 0.6216; neighbours 8 Mg at 3.07 Å, 2 Y at 3.83–3.92 Å
Mg ×1 at 0.0000 0.5000 0.6280; neighbours 8 Mg at 3.10 Å, 2 Ce at 3.84–3.91 Å
Mg ×1 at 0.0000 0.0000 0.1502; neighbours 9 Mg at 3.20–3.29 Å, 2 Y at 3.51 Å, 2 Ce at 3.54 Å
Mg ×1 at 0.0000 0.0000 0.5738; neighbours 9 Mg at 3.06–3.28 Å
Mg ×1 at 0.5000 0.5000 0.0998; neighbours 9 Mg at 3.20–3.29 Å, 2 Ce at 3.51 Å, 2 Y at 3.54 Å
Mg ×1 at 0.5000 0.5000 0.6765; neighbours 9 Mg at 3.06–3.28 Å
Mg ×4 at 0.7272 0.7283 0.3912; neighbours 8 Mg at 3.06–3.29 Å, 1 Y at 3.23 Å, 1 Ce at 3.25 Å
Mg ×4 at 0.7688 0.7757 0.8588; neighbours 8 Mg at 3.06–3.29 Å, 1 Y at 3.22 Å, 1 Ce at 3.26 Å
Volume 384.2 Å³ per formula unit, formation energy -16 kcal/mol

### Mn3O2F5
Space group Immm (No. 71), 40 atoms in the conventional cell
Cell: a = 6.237 Å, b = 7.003 Å, c = 13.737 Å
Mn ×4 at 0.5000 0.5000 0.6084; neighbours 2 O at 1.88 Å, 4 F at 1.91–2.14 Å
Mn ×8 at 0.7500 0.2500 0.7500; neighbours 2 O at 1.88 Å, 4 F at 1.92–2.12 Å
O ×8 at 0.2228 0.0000 0.7989; neighbours 3 Mn at 1.88 Å
F ×4 at 0.1930 0.0000 0.0000; neighbours 2 Mn at 1.91 Å
F ×8 at 0.5000 0.7962 0.6476; neighbours 3 Mn at 2.12–2.14 Å
F ×8 at 0.5000 0.2861 0.8295; neighbours 2 Mn at 1.92 Å
Volume 150.0 Å³ per formula unit, formation energy -556 kcal/mol

### FeH4NBr3
Space group P6_3 (No. 173), 18 atoms in the conventional cell
Cell: a = 7.374 Å, c = 6.295 Å
Fe ×2 at 0.0000 0.0000 0.5230; neighbours 6 Br at 2.61 Å
H ×2 at 0.6667 0.3333 0.5646; neighbours 1 N at 1.02 Å
H ×6 at 0.5345 0.2011 0.7787; neighbours 1 N at 1.03 Å
Br ×6 at 0.1282 0.3254 0.7742; neighbours 2 Fe at 2.61 Å
N ×2 at 0.6667 0.3333 0.7272; neighbours 4 H at 1.02 Å
Volume 148.2 Å³ per formula unit, formation energy -134 kcal/mol

### HgBC4N4
Space group Pbcm (No. 57), 80 atoms in the conventional cell
Cell: a = 5.663 Å, b = 32.725 Å, c = 7.420 Å
Hg ×4 at 0.8834 0.6053 0.2500; neighbours 3 N at 2.35 Å, 1 Hg at 2.54 Å
Hg ×4 at 0.5792 0.6621 0.2500; neighbours 3 N at 2.37–2.52 Å, 1 Hg at 2.54 Å
B ×4 at 0.3525 0.5448 0.7500; neighbours 4 C at 1.57–1.59 Å
B ×4 at 0.0053 0.8047 0.2500; neighbours 4 C at 1.58 Å
C ×8 at 0.1715 0.6918 0.5777; neighbours 1 N at 1.15 Å, 1 B at 1.59 Å
C ×4 at 0.7349 0.5013 0.2500; neighbours 1 N at 1.15 Å, 1 B at 1.59 Å
C ×4 at 0.1322 0.2376 0.7500; neighbours 1 N at 1.16 Å, 1 B at 1.59 Å
C ×8 at 0.2559 0.9317 0.0776; neighbours 1 N at 1.15 Å, 1 B at 1.59 Å
C ×4 at 0.6303 0.9567 0.2500; neighbours 1 N at 1.15 Å, 1 B at 1.57 Å
C ×4 at 0.8124 0.6602 0.7500; neighbours 1 N at 1.16 Å, 1 B at 1.58 Å
N ×4 at 0.1668 0.0398 0.7500; neighbours 1 C at 1.15 Å
N ×4 at 0.2176 0.4644 0.7500; neighbours 1 C at 1.15 Å, 1 Hg at 2.35 Å
N ×8 at 0.8195 0.4139 0.5435; neighbours 1 C at 1.15 Å, 1 Hg at 2.36 Å
N ×4 at 0.7553 0.7671 0.7500; neighbours 1 C at 1.16 Å, 1 Hg at 2.52 Å
N ×8 at 0.7018 0.1884 0.4568; neighbours 1 C at 1.15 Å, 1 Hg at 2.37 Å
N ×4 at 0.6593 0.8632 0.2500; neighbours 1 C at 1.16 Å
Volume 171.9 Å³ per formula unit, formation energy 73 kcal/mol